Relaxed crystal structure (calculated, from a machine-learned potential, ±5 kJ/mol per atom)

### Mg5Bi
Space group Amm2 (No. 38), 12 atoms in the conventional cell
Cell: a = 5.211 Å, b = 3.362 Å, c = 16.434 Å
Mg ×2 at 0.5000 0.0000 0.0003; neighbours 12 Mg at 3.15–3.36 Å
Mg ×2 at 0.5000 0.5000 0.1648; neighbours 8 Mg at 3.18–3.36 Å, 4 Bi at 3.25 Å
Mg ×2 at 0.5000 0.0000 0.3383; neighbours 10 Mg at 3.15–3.36 Å, 2 Bi at 3.22 Å
Mg ×2 at 0.0000 0.5000 0.0495; neighbours 10 Mg at 3.11–3.36 Å, 2 Bi at 3.31 Å
Mg ×2 at 0.0000 0.5000 0.3903; neighbours 10 Mg at 3.11–3.36 Å, 2 Bi at 3.22 Å
Bi ×2 at 0.0000 0.0000 0.2232; neighbours 10 Mg at 3.22–3.31 Å, 2 Bi at 3.36 Å
Volume 144.0 Å³ per formula unit, formation energy -16 kJ/mol

Relaxed crystal structures (±0.05 eV per atom)

### TbAu2Sn
Space group Fm-3m (No. 225), 16 atoms in the conventional cell
Cell: a = 6.926 Å
Tb ×4 at 0.5000 0.0000 0.0000; neighbours 8 Au at 3.00 Å, 6 Sn at 3.46 Å
Sn ×4 at 0.0000 0.0000 0.0000; neighbours 8 Au at 3.00 Å, 6 Tb at 3.46 Å
Au ×8 at 0.2500 0.7500 0.7500; neighbours 4 Tb at 3.00 Å, 4 Sn at 3.00 Å
Volume 83.1 Å³ per formula unit, formation energy -2.71 eV per formula unit
Same arrangement of atoms: LiTmHg2, Li2CaIn, PmNdHg2, LiMgHg2

### Na8Y2Sn2Si5SO24
Space group P1 (No. 1), 126 atoms in the conventional cell
Cell: a = 9.088 Å, b = 9.114 Å, c = 22.114 Å, α = 89.94 °, β = 89.52 °, γ = 60.27 °
Na: neighbours 5 to 8 O at 2.24–3.04 Å
Y: neighbours 6 to 7 O at 2.12–2.65 Å
Si: neighbours 4 O at 1.60–1.66 Å
Sn: neighbours 6 O at 1.96–2.42 Å
S: neighbours 4 O at 1.46–1.49 Å
O: neighbours 0 to 1 Si at 1.60–1.66 Å, 0 to 4 Na at 2.24–3.04 Å, 0 to 2 Y at 2.12–2.65 Å, 0 to 1 Sn at 1.96–2.42 Å, 0 to 1 S at 1.46–1.49 Å
Volume 530.1 Å³ per formula unit, formation energy -112.88 eV per formula unit

### Mn3AsN
Space group Pmm2 (No. 25), 5 atoms in the conventional cell
Cell: a = 3.744 Å, b = 3.927 Å, c = 5.042 Å
Mn ×1 at 0.0000 0.0000 0.1152; neighbours 2 N at 2.01 Å, 2 As at 2.58 Å, 4 Mn at 2.73 Å
Mn ×1 at 0.5000 0.0000 0.6627; neighbours 1 N at 2.02 Å, 4 As at 2.78 Å
Mn ×1 at 0.5000 0.5000 0.1762; neighbours 2 N at 2.01 Å, 2 As at 2.72 Å, 4 Mn at 2.73 Å
As ×1 at 0.0000 0.5000 0.7843; neighbours 8 Mn at 2.58–2.78 Å
N ×1 at 0.5000 0.0000 0.2616; neighbours 5 Mn at 2.01 Å
Volume 74.1 Å³ per formula unit, formation energy -1.31 eV per formula unit